# Relaxed crystal structure (calculated, ±0.03 eV per atom)

### K2Hg3S4
Space group Pbcn (No. 60), 36 atoms in the conventional cell
Cell: a = 10.431 Å, b = 6.556 Å, c = 13.555 Å
K ×8 at 0.8806 0.7651 0.0017; neighbours 6 S at 3.17–3.29 Å
Hg ×4 at 0.5000 0.9093 0.2500; neighbours 4 S at 2.57–2.58 Å
Hg ×8 at 0.8417 0.9086 0.2589; neighbours 4 S at 2.37–3.13 Å
S ×8 at 0.6337 0.6687 0.1394; neighbours 3 Hg at 2.37–3.13 Å, 3 K at 3.24–3.29 Å
S ×8 at 0.8701 0.6325 0.3694; neighbours 3 Hg at 2.37–3.05 Å, 3 K at 3.17–3.25 Å
Volume 231.8 Å³ per formula unit, formation energy -6.32 eV per formula unit